# Polymorphs of TiTc2Ge (computed, machine-learned potential, ±0.6 kcal/mol)

1) Imm2, 57.1 Å³ per formula unit, energy above the lowest 0.5 kcal/mol; a = 3.141 Å, b = 4.112 Å, c = 8.842 Å
   Ti (0.500, 0.000, 0.495): 8 Tc at 2.59–3.04 Å, 4 Ge at 2.79–2.95 Å, 2 Ti at 3.14 Å
   Tc (0.000, 0.000, 0.248): 4 Ge at 2.59 Å, 6 Tc at 2.68–3.14 Å, 4 Ti at 2.69–3.04 Å
   Tc (0.000, 0.500, 0.502): 4 Ti at 2.59 Å, 6 Tc at 2.68–3.14 Å, 4 Ge at 2.68–3.04 Å
   Ge (0.500, 0.500, 0.256): 8 Tc at 2.59–3.04 Å, 4 Ti at 2.79–2.95 Å
2) Fm-3m, 56.9 Å³ per formula unit, energy above the lowest 0.0 kcal/mol; a = 6.106 Å
   Ti (0.000, 0.000, 0.000): 8 Tc at 2.64 Å, 6 Ge at 3.05 Å
   Tc (0.750, 0.250, 0.250): 4 Ge at 2.64 Å, 4 Ti at 2.64 Å, 6 Tc at 3.05 Å
   Ge (0.000, 0.500, 0.000): 8 Tc at 2.64 Å, 6 Ti at 3.05 Å